Relaxed crystal structures (calculated, machine-learned potential, ±0.04 eV per atom)

### Sr2CuSi2O7
Space group P-42_1m (No. 113), 24 atoms in the conventional cell
Cell: a = 8.082 Å, c = 5.038 Å
Sr ×4 at 0.6660 0.1660 0.4922
Cu ×2 at 0.5000 0.5000 0.0000
Si ×4 at 0.8635 0.3635 0.0399
O ×8 at 0.6928 0.4194 0.1823
O ×4 at 0.8647 0.3647 0.7231
O ×2 at 0.0000 0.5000 0.1549
Volume 164.5 Å³ per formula unit, formation energy -35.52 eV per formula unit

---

### SrCuSi4O10
Space group P4/ncc (No. 130), 64 atoms in the conventional cell, origin choice 2
Cell: a = 7.365 Å, c = 15.549 Å
Sr ×4 at 0.2500 0.7500 0.5000
Cu ×4 at 0.2500 0.2500 0.5875
Si ×16 at 0.9308 0.5082 0.6501
O ×16 at 0.0156 0.3647 0.5858
O ×16 at 0.9990 0.2868 0.3699
O ×8 at 0.4661 0.9661 0.2500
Volume 210.9 Å³ per formula unit, formation energy -47.41 eV per formula unit

---

### CuU2Si2O17
Space group P1 (No. 1), 22 atoms in the conventional cell
Cell: a = 6.365 Å, b = 6.968 Å, c = 8.165 Å, α = 100.27 °, β = 110.73 °, γ = 90.46 °
U ×1 at 0.3623 0.2433 0.0054
U ×1 at 0.5979 0.7259 0.8947
Cu ×1 at 0.5908 0.4800 0.4818
Si ×1 at 0.2100 0.7529 0.0794
Si ×1 at 0.7906 0.2335 0.9062
O ×1 at 0.5215 0.3262 0.2507
O ×1 at 0.3288 0.7106 0.7161
O ×1 at 0.9625 0.8973 0.4481
O ×1 at 0.2187 0.1714 0.7715
O ×1 at 0.2932 0.5612 0.9891
O ×1 at 0.6492 0.4150 0.9444
O ×1 at 0.3587 0.9265 0.0585
O ×1 at 0.6435 0.0478 0.9116
O ×1 at 0.3128 0.7267 0.3075
O ×1 at 0.7883 0.2136 0.6904
O ×1 at 0.9478 0.7697 0.0537
O ×1 at 0.0426 0.2491 0.0386
O ×1 at 0.1546 0.4327 0.4376
O ×1 at 0.7157 0.6289 0.7044
O ×1 at 0.5872 0.2543 0.5810
O ×1 at 0.5311 0.7013 0.3543
O ×1 at 0.8921 0.0323 0.3752
Volume 332.3 Å³ per formula unit, formation energy -38.68 eV per formula unit